# Crystal structure (computed, from a machine-learned potential, ±5 kJ/mol per atom)

### Sm4Fe31Si3
Space group P1 (No. 1), 38 atoms in the conventional cell
Cell: a = 6.401 Å, b = 6.421 Å, c = 12.820 Å, α = 82.53 °, β = 82.56 °, γ = 82.62 °
Sm ×1 at 0.6605 0.6622 0.3309; neighbours 17 Fe at 2.98–3.27 Å, 2 Si at 3.13 Å, 4 Sm at 3.99–4.89 Å
Sm ×1 at 0.6597 0.6615 0.8303; neighbours 18 Fe at 3.00–3.27 Å, 1 Si at 3.14 Å, 4 Sm at 3.96–4.90 Å
Sm ×1 at 0.3414 0.3416 0.1705; neighbours 16 Fe at 2.99–3.27 Å, 3 Si at 3.18–3.23 Å, 4 Sm at 3.99–4.89 Å
Sm ×1 at 0.3429 0.3418 0.6712; neighbours 16 Fe at 2.99–3.28 Å, 3 Si at 3.18–3.22 Å, 4 Sm at 3.96–4.90 Å
Fe ×1 at 0.2964 0.7037 0.5003; neighbours 10 Fe at 2.44–3.45 Å, 1 Si at 2.63 Å, 2 Sm at 2.98 Å
Fe ×1 at 0.2922 0.7073 0.0013; neighbours 11 Fe at 2.43–3.51 Å, 2 Sm at 3.00–3.01 Å
Fe ×1 at 0.7037 0.9999 0.1478; neighbours 10 Fe at 2.43–3.47 Å, 1 Si at 2.53 Å, 2 Sm at 2.99 Å
Fe ×1 at 0.7069 0.0004 0.6446; neighbours 10 Fe at 2.43–3.51 Å, 1 Si at 2.53 Å, 2 Sm at 3.00–3.02 Å
Fe ×1 at 0.9983 0.2945 0.3516; neighbours 9 Fe at 2.43–3.44 Å, 2 Si at 2.53–2.60 Å, 2 Sm at 3.00 Å
Fe ×1 at 0.9994 0.2960 0.8519; neighbours 10 Fe at 2.45–3.46 Å, 1 Si at 2.63 Å, 2 Sm at 2.99 Å
Fe ×1 at 0.2922 0.0012 0.3525; neighbours 10 Fe at 2.43–3.47 Å, 1 Si at 2.52 Å, 2 Sm at 3.00 Å
Fe ×1 at 0.2931 0.0022 0.8531; neighbours 11 Fe at 2.43–3.51 Å, 2 Sm at 2.99–3.01 Å
Fe ×1 at 0.9990 0.7034 0.1493; neighbours 10 Fe at 2.44–3.44 Å, 1 Si at 2.62 Å, 2 Sm at 2.98 Å
Fe ×1 at 0.0011 0.7044 0.6469; neighbours 10 Fe at 2.44–3.46 Å, 1 Si at 2.63 Å, 2 Sm at 3.00 Å
Fe ×1 at 0.7065 0.2916 1.0000; neighbours 10 Fe at 2.43–3.51 Å, 1 Si at 2.53 Å, 2 Sm at 3.00–3.02 Å
Fe ×1 at 0.7034 0.2944 0.4990; neighbours 9 Fe at 2.43–3.45 Å, 2 Si at 2.53–2.61 Å, 2 Sm at 2.99 Å
Fe ×1 at 0.9985 0.0018 0.2492; neighbours 1 Si at 2.41 Å, 9 Fe at 2.43–2.61 Å, 2 Sm at 3.25–3.27 Å
Fe ×1 at 0.0007 0.0020 0.7477; neighbours 1 Si at 2.41 Å, 9 Fe at 2.44–2.63 Å, 2 Sm at 3.26 Å
Fe ×1 at 0.0019 0.4948 0.5003; neighbours 2 Si at 2.40 Å, 8 Fe at 2.44–2.63 Å, 2 Sm at 3.26 Å
Fe ×1 at 0.9997 0.4974 0.0013; neighbours 1 Si at 2.42 Å, 9 Fe at 2.43–2.62 Å, 2 Sm at 3.25–3.27 Å
Fe ×1 at 0.4995 0.0000 0.0000; neighbours 10 Fe at 2.43–2.60 Å, 2 Sm at 3.25–3.27 Å
Fe ×1 at 0.4970 0.0017 0.4994; neighbours 1 Si at 2.41 Å, 9 Fe at 2.43–2.62 Å, 2 Sm at 3.25–3.28 Å
Fe ×1 at 0.9049 0.9038 0.4521; neighbours 13 Fe at 2.38–2.77 Å, 1 Sm at 3.02 Å
Fe ×1 at 0.9048 0.9043 0.9523; neighbours 13 Fe at 2.38–2.78 Å, 1 Sm at 3.04 Å
Fe ×1 at 0.0945 0.0960 0.0484; neighbours 12 Fe at 2.38–2.78 Å, 1 Si at 2.61 Å, 1 Sm at 3.06 Å
Fe ×1 at 0.0960 0.0956 0.5471; neighbours 11 Fe at 2.38–2.78 Å, 2 Si at 2.59 Å, 1 Sm at 3.08 Å
Fe ×1 at 0.3422 0.3435 0.9221; neighbours 9 Fe at 2.44–2.64 Å, 3 Sm at 3.08–3.22 Å
Fe ×1 at 0.3410 0.8440 0.1723; neighbours 9 Fe at 2.44–2.64 Å, 3 Sm at 3.09–3.23 Å
Fe ×1 at 0.3433 0.8431 0.6704; neighbours 9 Fe at 2.44–2.64 Å, 3 Sm at 3.08–3.22 Å
Fe ×1 at 0.1586 0.6579 0.3304; neighbours 8 Fe at 2.44–2.64 Å, 1 Si at 2.46 Å, 3 Sm at 3.09–3.22 Å
Fe ×1 at 0.1573 0.6601 0.8296; neighbours 9 Fe at 2.46–2.63 Å, 3 Sm at 3.09–3.22 Å
Fe ×1 at 0.6573 0.6570 0.0794; neighbours 8 Fe at 2.45–2.64 Å, 1 Si at 2.47 Å, 3 Sm at 3.06–3.23 Å
Fe ×1 at 0.6606 0.6574 0.5788; neighbours 8 Fe at 2.45–2.63 Å, 1 Si at 2.46 Å, 3 Sm at 3.07–3.23 Å
Fe ×1 at 0.6561 0.1578 0.3288; neighbours 7 Fe at 2.44–2.65 Å, 2 Si at 2.46 Å, 3 Sm at 3.07–3.25 Å
Fe ×1 at 0.6582 0.1579 0.8277; neighbours 8 Fe at 2.45–2.65 Å, 1 Si at 2.47 Å, 3 Sm at 3.05–3.24 Å
Si ×1 at 0.8451 0.3395 0.1705; neighbours 9 Fe at 2.41–2.62 Å, 3 Sm at 3.13–3.22 Å
Si ×1 at 0.8477 0.3392 0.6682; neighbours 9 Fe at 2.40–2.63 Å, 3 Sm at 3.14–3.22 Å
Si ×1 at 0.3384 0.3393 0.4230; neighbours 9 Fe at 2.40–2.63 Å, 3 Sm at 3.13–3.23 Å
Volume 514.7 Å³ per formula unit, formation energy -315 kJ/mol